# Relaxed crystal structure (calculated, ±0.03 eV per atom)

K4MoC4N4O2
Space group P2_1/c (No. 14), 30 atoms in the conventional cell
Cell: a = 6.208 Å, b = 12.600 Å, c = 8.844 Å, β = 117.23 °
K ×4 at 0.8352 0.4702 0.7379; neighbours 2 O at 2.61–2.70 Å, 3 N at 2.76–3.11 Å
K ×4 at 0.1225 0.2458 0.9949; neighbours 1 O at 2.54 Å, 3 N at 2.68–2.84 Å
Mo ×2 at 0.5000 0.0000 0.5000; neighbours 2 O at 1.82 Å, 4 C at 2.19–2.22 Å
C ×4 at 0.6979 0.3475 0.0852; neighbours 1 N at 1.18 Å, 1 Mo at 2.22 Å
C ×4 at 0.6484 0.9633 0.7709; neighbours 1 N at 1.17 Å, 1 Mo at 2.19 Å
N ×4 at 0.8056 0.2685 0.1413; neighbours 1 C at 1.18 Å, 3 K at 2.82–3.11 Å
N ×4 at 0.7069 0.9517 0.9160; neighbours 1 C at 1.17 Å, 3 K at 2.68–3.01 Å
O ×4 at 0.7582 0.5599 0.9865; neighbours 1 Mo at 1.82 Å, 3 K at 2.54–2.70 Å
Volume 307.6 Å³ per formula unit, formation energy −10.77 eV per formula unit

---

# K2Mg2Mo3O12 polymorphs (±7 meV/atom)

a) P2_1/c, 299.5 Å³ per formula unit, energy above the lowest 0 meV/atom; a = 6.971 Å, b = 8.956 Å, c = 20.273 Å, β = 108.8 °
   K: 7 O at 2.62–3.24 Å
   Mg: 6 O at 2.02–2.26 Å
   Mo: 4 to 5 O at 1.71–2.57 Å
   O: 1 to 2 Mo at 1.71–2.57 Å, 0 to 2 Mg at 2.02–2.26 Å, 0 to 2 K at 2.62–3.24 Å

b) P2_13, 305.3 Å³ per formula unit, energy above the lowest 28 meV/atom; a = 10.689 Å
   K: 6 to 9 O at 2.93–3.29 Å
   Mg: 6 O at 2.02–2.09 Å
   Mo: 4 O at 1.74–1.77 Å
   O: 1 Mo at 1.74–1.77 Å, 1 Mg at 2.02–2.09 Å, 1 to 2 K at 2.93–3.29 Å

c) P2_12_12_1, 290.8 Å³ per formula unit, energy above the lowest 13 meV/atom; a = 10.516 Å, b = 10.526 Å, c = 31.531 Å
   K: 7 to 10 O at 2.64–3.50 Å
   Mg: 6 O at 1.99–2.16 Å
   Mo: 4 to 5 O at 1.74–2.71 Å
   O: 1 to 2 Mo at 1.74–2.71 Å, 1 Mg at 1.99–2.16 Å, 0 to 2 K at 2.64–3.50 Å

---

# K2NaMoO3F3 polymorphs

A) Fmm2, 145.5 Å³ per formula unit, energy above the lowest 1 meV/atom; a = 8.165 Å, b = 8.379 Å, c = 8.508 Å
   K (0.250, 0.250, 0.761): 6 O at 2.81–3.20 Å, 6 F at 2.89–3.01 Å
   Na (0.000, 0.000, 0.506): 3 F at 2.19 Å, 3 O at 2.33–2.39 Å
   Mo (0.500, 0.000, 0.521): 3 O at 1.74–1.79 Å, 3 F at 1.99–2.19 Å
   O (0.785, 0.000, 0.979): 1 Mo at 1.79 Å, 1 Na at 2.33 Å, 4 K at 2.81–3.20 Å
   O (0.500, 0.000, 0.725): 1 Mo at 1.74 Å, 1 Na at 2.39 Å, 4 K at 2.94 Å
   F (0.000, 0.737, 0.502): 1 Mo at 1.99 Å, 1 Na at 2.20 Å, 4 K at 2.89–3.01 Å
   F (0.000, 0.000, 0.764): 1 Mo at 2.19 Å, 1 Na at 2.19 Å, 4 K at 2.92 Å

B) P4_2nm, 145.5 Å³ per formula unit, energy above the lowest 0 meV/atom; a = 5.859 Å, c = 8.474 Å
   K (0.000, 0.500, 0.761): 6 O at 2.80–3.17 Å, 6 F at 2.90–3.03 Å
   Na (0.000, 0.000, 0.506): 3 F at 2.17–2.19 Å, 3 O at 2.37–2.39 Å
   Mo (0.000, 0.000, 0.022): 3 O at 1.74–1.80 Å, 3 F at 1.98–2.18 Å
   O (0.000, 0.000, 0.227): 1 Mo at 1.74 Å, 1 Na at 2.37 Å, 4 K at 2.94 Å
   O (0.213, 0.787, 0.981): 1 Mo at 1.80 Å, 1 Na at 2.39 Å, 4 K at 2.80–3.17 Å
   F (0.738, 0.262, 0.501): 1 Mo at 1.98 Å, 1 Na at 2.17 Å, 4 K at 2.90–3.03 Å
   F (0.000, 0.000, 0.764): 1 Mo at 2.18 Å, 1 Na at 2.19 Å, 4 K at 2.93 Å